## Crystal structure (computed, ±3 kJ/mol per atom)

### Sr8Ti7S21
Space group P3 (No. 143), 108 atoms in the conventional cell
Cell: a = 11.412 Å, c = 20.869 Å
Sr ×3 at 0.6830 0.0170 0.1898
Sr ×3 at 0.9654 0.3024 0.3226
Sr ×3 at 0.6639 0.6955 0.5627
Sr ×3 at 0.9677 0.2970 0.0571
Sr ×3 at 0.9965 0.6310 0.6770
Sr ×3 at 0.0313 0.6956 0.4366
Sr ×3 at 0.0041 0.6346 0.9433
Sr ×3 at 0.9999 0.3492 0.8103
Ti ×1 at 0.0000 0.0000 0.6682
Ti ×1 at 0.0000 0.0000 0.1098
Ti ×1 at 0.0000 0.0000 0.2426
Ti ×1 at 0.0000 0.0000 0.9613
Ti ×1 at 0.6667 0.3333 0.9999
Ti ×1 at 0.6667 0.3333 0.1337
Ti ×1 at 0.0000 0.0000 0.8153
Ti ×1 at 0.6667 0.3333 0.2714
Ti ×1 at 0.6667 0.3333 0.5734
Ti ×1 at 0.6667 0.3333 0.7258
Ti ×1 at 0.6667 0.3333 0.8652
Ti ×1 at 0.0000 0.0000 0.3754
Ti ×1 at 0.0000 0.0000 0.5183
Ti ×1 at 0.3333 0.6667 0.4823
Ti ×1 at 0.3333 0.6667 0.6258
Ti ×1 at 0.6667 0.3333 0.4231
Ti ×1 at 0.3333 0.6667 0.1849
Ti ×1 at 0.3333 0.6667 0.3319
Ti ×1 at 0.3333 0.6667 0.7592
Ti ×1 at 0.3333 0.6667 0.8916
Ti ×1 at 0.3333 0.6667 0.0391
S ×3 at 0.8248 0.3202 0.6504
S ×3 at 0.8368 0.3337 0.2043
S ×3 at 0.8282 0.3078 0.9313
S ×3 at 0.8133 0.9767 0.3111
S ×3 at 0.8369 0.0077 0.5867
S ×3 at 0.8290 0.9903 0.0326
S ×3 at 0.8100 0.9060 0.8836
S ×3 at 0.9068 0.0965 0.7361
S ×3 at 0.9754 0.1594 0.4473
S ×3 at 0.8287 0.8280 0.1753
S ×3 at 0.8374 0.5010 0.7943
S ×3 at 0.8372 0.4926 0.3477
S ×3 at 0.8537 0.4953 0.0679
S ×3 at 0.8530 0.4250 0.4987
S ×3 at 0.1578 0.6554 0.5539
S ×3 at 0.1615 0.6664 0.8256
S ×3 at 0.1436 0.5756 0.2646
S ×3 at 0.2392 0.7628 0.1172
S ×3 at 0.3104 0.8304 0.6899
S ×3 at 0.3241 0.8285 0.9683
S ×3 at 0.1643 0.5016 0.4135
Volume 784.6 Å³ per formula unit, formation energy -6654 kJ/mol